Relaxed crystal structures (computed, ±0.7 kcal/mol per atom)

### Li3CoMnO5
Space group C2/m (No. 12), 40 atoms in the conventional cell
Cell: a = 20.112 Å, b = 2.813 Å, c = 5.735 Å, β = 97.38 °
Li ×4 at 0.4069 0.5000 0.2119; neighbours 6 O at 2.02–2.23 Å
Li ×4 at 0.2013 0.5000 0.6019; neighbours 6 O at 1.99–2.12 Å
Li ×2 at 0.0000 0.5000 0.0000; neighbours 6 O at 2.01–2.09 Å
Li ×2 at 0.0000 0.5000 0.5000; neighbours 6 O at 2.02 Å
Mn ×4 at 0.0967 0.0000 0.3009; neighbours 6 O at 1.77–2.00 Å, 2 Mn at 2.81 Å
Co ×4 at 0.2004 0.5000 0.0988; neighbours 6 O at 1.90–1.92 Å
O ×4 at 0.3030 0.5000 0.6760; neighbours 2 Co at 1.92 Å, 1 Mn at 2.00 Å, 3 Li at 2.04–2.12 Å
O ×4 at 0.1043 0.5000 0.0712; neighbours 1 Co at 1.92 Å, 2 Mn at 1.95 Å, 3 Li at 2.09–2.14 Å
O ×4 at 0.3982 0.0000 0.4750; neighbours 2 Mn at 1.90 Å, 4 Li at 1.99–2.09 Å
O ×4 at 0.2044 0.0000 0.8754; neighbours 3 Co at 1.90 Å, 3 Li at 2.10–2.23 Å
O ×4 at 0.0080 0.0000 0.2515; neighbours 1 Mn at 1.77 Å, 5 Li at 2.01–2.02 Å
Volume 80.5 Å³ per formula unit, formation energy -461 kcal/mol

### Na3CrB2O6
Space group P2_1/c (No. 14), 48 atoms in the conventional cell
Cell: a = 5.441 Å, b = 9.013 Å, c = 11.139 Å, β = 115.03 °
Na ×4 at 0.4818 0.9355 0.6154; neighbours 6 O at 2.12–2.88 Å
Na ×4 at 0.4562 0.6232 0.6272; neighbours 6 O at 2.25–3.00 Å
Na ×4 at 0.9665 0.9484 0.1307; neighbours 6 O at 2.24–2.56 Å
Cr ×4 at 0.0361 0.2812 0.1201; neighbours 6 O at 1.96–2.09 Å
B ×4 at 0.4649 0.2971 0.6155; neighbours 3 O at 1.37–1.40 Å
B ×4 at 0.9629 0.6353 0.1363; neighbours 3 O at 1.38–1.40 Å
O ×4 at 0.8863 0.3025 0.9241; neighbours 1 B at 1.38 Å, 1 Cr at 1.99 Å, 3 Na at 2.21–2.56 Å
O ×4 at 0.3118 0.6683 0.4051; neighbours 1 B at 1.37 Å, 1 Cr at 2.06 Å, 3 Na at 2.29–3.00 Å
O ×4 at 0.7399 0.8982 0.8988; neighbours 1 B at 1.40 Å, 1 Cr at 2.09 Å, 4 Na at 2.24–2.88 Å
O ×4 at 0.1692 0.2328 0.3127; neighbours 1 B at 1.40 Å, 1 Cr at 2.00 Å, 3 Na at 2.26–2.29 Å
O ×4 at 0.5960 0.6591 0.8515; neighbours 1 B at 1.38 Å, 1 Cr at 1.96 Å, 2 Na at 2.12–2.31 Å
O ×4 at 0.0795 0.9856 0.3566; neighbours 1 B at 1.38 Å, 1 Cr at 2.00 Å, 3 Na at 2.35–2.82 Å
Volume 123.7 Å³ per formula unit, formation energy -666 kcal/mol

### RbHoP4O12
Space group P2_1/c (No. 14), 72 atoms in the conventional cell
Cell: a = 10.217 Å, b = 8.835 Å, c = 12.689 Å, β = 124.55 °
Rb ×4 at 0.7353 0.4340 0.0441; neighbours 13 O at 2.88–3.75 Å
Ho ×4 at 0.8158 0.7279 0.3172; neighbours 8 O at 2.28–2.41 Å
P ×4 at 0.8243 0.3285 0.3656; neighbours 4 O at 1.48–1.60 Å
P ×4 at 0.1122 0.5935 0.2589; neighbours 4 O at 1.48–1.60 Å
P ×4 at 0.4767 0.5240 0.7227; neighbours 4 O at 1.48–1.60 Å
P ×4 at 0.6971 0.8906 0.0232; neighbours 4 O at 1.48–1.60 Å
O ×4 at 0.9286 0.2563 0.4924; neighbours 1 P at 1.48 Å, 1 Ho at 2.35 Å, 1 Rb at 2.94 Å
O ×4 at 0.7771 0.2091 0.2542; neighbours 2 P at 1.60 Å, 1 Rb at 3.15 Å
O ×4 at 0.8701 0.4712 0.3331; neighbours 1 P at 1.48 Å, 1 Ho at 2.32 Å, 1 Rb at 3.12 Å
O ×4 at 0.0747 0.4599 0.1757; neighbours 1 P at 1.48 Å, 1 Ho at 2.31 Å, 1 Rb at 2.88 Å
O ×4 at 0.9786 0.6796 0.2443; neighbours 1 P at 1.48 Å, 1 Ho at 2.36 Å, 2 Rb at 3.19–3.45 Å
O ×4 at 0.4292 0.4133 0.7837; neighbours 1 P at 1.49 Å, 1 Ho at 2.41 Å, 2 Rb at 3.00–3.69 Å
O ×4 at 0.3463 0.6556 0.6576; neighbours 2 P at 1.60 Å, 1 Rb at 3.30 Å
O ×4 at 0.7990 0.8338 0.9833; neighbours 1 P at 1.48 Å, 1 Ho at 2.28 Å, 1 Rb at 3.75 Å
O ×4 at 0.6609 0.7883 0.0963; neighbours 1 P at 1.48 Å, 1 Ho at 2.37 Å, 1 Rb at 3.37 Å
O ×4 at 0.5354 0.9507 0.8981; neighbours 2 P at 1.60 Å
O ×4 at 0.6364 0.9073 0.3054; neighbours 1 P at 1.48 Å, 1 Ho at 2.36 Å, 1 Rb at 2.95 Å
O ×4 at 0.7649 0.0491 0.0954; neighbours 2 P at 1.59 Å, 1 Rb at 3.44 Å
Volume 235.9 Å³ per formula unit, formation energy -1160 kcal/mol

### Fe3B7BrO13
Space group R3c (No. 161), 144 atoms in the conventional cell
Cell: a = 8.594 Å, c = 21.009 Å
Fe ×18 at 0.8494 0.1500 0.1603; neighbours 4 O at 2.01–2.12 Å, 1 Br at 2.66 Å
B ×6 at 0.0000 0.0000 0.8872; neighbours 3 O at 1.37 Å
B ×18 at 0.8978 0.7977 0.5170; neighbours 4 O at 1.44–1.55 Å
B ×18 at 0.8345 0.6710 0.4056; neighbours 4 O at 1.45–1.50 Å
Br ×6 at 0.0000 0.0000 0.2287; neighbours 3 Fe at 2.66 Å
O ×18 at 0.3326 0.5070 0.5505; neighbours 2 B at 1.37–1.50 Å, 1 Fe at 2.07 Å
O ×18 at 0.3049 0.2253 0.4671; neighbours 2 B at 1.44 Å, 1 Fe at 2.12 Å
O ×18 at 0.7110 0.7410 0.5252; neighbours 2 B at 1.44 Å, 1 Fe at 2.11 Å
O ×18 at 0.6440 0.5325 0.4094; neighbours 2 B at 1.47 Å, 1 Fe at 2.01 Å
O ×6 at 0.0000 0.0000 0.5003; neighbours 3 B at 1.55 Å
Volume 224.0 Å³ per formula unit, formation energy -1330 kcal/mol